# Reaction energies between solids at 0 K (calculated, from a machine-learned potential)

3 MgBr2 + Lu2Te3 = 3 MgTe + 2 LuBr3   138 ± 40 kJ/mol
3 K2O + 2 GaCl3 = 6 KCl + Ga2O3   −1626 ± 30 kJ/mol

3 BaTe + La2S3 → 3 BaS + La2Te3   28 ± 8 kcal/mol
Y2S3 + 2 NdN → 2 YN + Nd2S3   -30 ± 7 kcal/mol
2 Li2Te + ZrCl4 → 4 LiCl + ZrTe2   -61 ± 8 kcal/mol
2 Ag3N + Ga2Se3 → 3 Ag2Se + 2 GaN   -159 ± 10 kcal/mol
2 CaS + HfBr4 → 2 CaBr2 + HfS2   -48 ± 5 kcal/mol
3 Li2S + Lu2Se3 → 3 Li2Se + Lu2S3   -6 ± 10 kcal/mol
3 ZnSe + 2 LuI3 → 3 ZnI2 + Lu2Se3   -6 ± 10 kcal/mol
3 CsCl + NdF3 → 3 CsF + NdCl3   78 ± 1.7 kcal/mol

Ga2Te3 + 2 LaN → 2 GaN + La2Te3   -404 ± 30 kJ/mol
Zn3N2 + Sc2O3 → 3 ZnO + 2 ScN   64 ± 30 kJ/mol

Li2S + BeBr2 → 2 LiBr + BeS   −1.51 ± 0.14 eV
La2S3 + Lu2Se3 → La2Se3 + Lu2S3   −0.16 ± 0.3 eV
2 Li2S + ZrTe2 → 2 Li2Te + ZrS2   −0.09 ± 0.3 eV
3 Ag2S + 2 YI3 → 6 AgI + Y2S3   −2.04 ± 0.4 eV
2 Na3N + 3 MgI2 → 6 NaI + Mg3N2   −12.77 ± 0.6 eV
MgBr2 + BaTe → MgTe + BaBr2   −0.39 ± 0.15 eV
Li2Se + BaTe → Li2Te + BaSe   0.17 ± 0.15 eV
3 BaTe + 2 GaF3 → 3 BaF2 + Ga2Te3   −3.65 ± 0.4 eV